## Relaxed crystal structure (calculated, from a machine-learned potential, ±0.7 kcal/mol per atom)

Fe2P3O9F3
Space group P6_3/m (No. 176), 102 atoms in the conventional cell
Cell: a = 14.277 Å, c = 7.355 Å
Fe ×12 at 0.0296 0.6749 0.4516; neighbours 6 O at 1.91–2.10 Å
P ×6 at 0.8922 0.4372 0.2500; neighbours 3 O at 1.50–1.53 Å, 1 F at 1.53 Å
P ×6 at 0.1163 0.8731 0.7500; neighbours 3 O at 1.50–1.53 Å, 1 F at 1.53 Å
P ×6 at 0.2677 0.8308 0.2500; neighbours 3 O at 1.50–1.53 Å, 1 F at 1.52 Å
O ×6 at 0.1466 0.7478 0.2500; neighbours 1 P at 1.53 Å, 2 Fe at 2.08 Å
O ×6 at 0.9836 0.5552 0.2500; neighbours 1 P at 1.53 Å, 2 Fe at 2.10 Å
O ×12 at 0.8957 0.5942 0.5776; neighbours 1 P at 1.50 Å, 1 Fe at 1.91 Å
O ×12 at 0.1092 0.6205 0.5781; neighbours 1 P at 1.50 Å, 1 Fe at 1.91 Å
O ×12 at 0.0803 0.8083 0.5775; neighbours 1 P at 1.50 Å, 1 Fe at 1.91 Å
O ×6 at 0.9533 0.7156 0.2500; neighbours 1 P at 1.53 Å, 2 Fe at 2.09 Å
F ×6 at 0.9430 0.8798 0.2500; neighbours 1 P at 1.53 Å
F ×6 at 0.7868 0.4409 0.2500; neighbours 1 P at 1.53 Å
F ×6 at 0.7658 0.4400 0.7500; neighbours 1 P at 1.52 Å
Volume 216.4 Å³ per formula unit, formation energy -946 kcal/mol


## Relaxed crystal structure (±0.03 eV/atom)

### FePO4F
Space group P-1 (No. 2), 56 atoms in the conventional cell
Cell: a = 5.963 Å, b = 10.441 Å, c = 12.426 Å, α = 90.01 °, β = 90.46 °, γ = 90.20 °
Fe ×2 at 0.2672 0.7431 0.1417; neighbours 4 O at 1.79–1.83 Å, 2 F at 1.86 Å
Fe ×1 at 0.0000 0.5000 0.0000; neighbours 4 O at 1.83 Å, 2 F at 1.99 Å
Fe ×1 at 0.5000 0.0000 0.0000; neighbours 4 O at 1.96 Å, 2 F at 1.96 Å
Fe ×2 at 0.7674 0.7569 0.6445; neighbours 4 O at 1.82–1.93 Å, 2 F at 1.92–1.94 Å
Fe ×1 at 0.0000 0.5000 0.5000; neighbours 2 F at 1.93 Å, 4 O at 1.96–1.99 Å
Fe ×1 at 0.5000 0.0000 0.5000; neighbours 4 O at 1.84–1.87 Å, 2 F at 1.96 Å
P ×2 at 0.4191 0.9947 0.2511; neighbours 4 O at 1.50–1.60 Å
P ×2 at 0.7663 0.7501 0.0586; neighbours 4 O at 1.50–1.55 Å
P ×2 at 0.9200 0.5015 0.7537; neighbours 4 O at 1.49–1.60 Å
P ×2 at 0.2661 0.7502 0.5657; neighbours 4 O at 1.49–1.55 Å
O ×2 at 0.2556 0.6133 0.2350; neighbours 1 P at 1.60 Å, 1 Fe at 1.79 Å
O ×2 at 0.2855 0.8618 0.2450; neighbours 1 P at 1.60 Å, 1 Fe at 1.79 Å
O ×2 at 0.9312 0.4970 0.1444; neighbours 1 P at 1.54 Å, 1 Fe at 1.84 Å
O ×2 at 0.5663 0.0087 0.1545; neighbours 1 P at 1.50 Å, 1 Fe at 1.96 Å
O ×2 at 0.9627 0.7643 0.1406; neighbours 1 P at 1.55 Å, 1 Fe at 1.83 Å
O ×2 at 0.5713 0.7220 0.1372; neighbours 1 P at 1.55 Å, 1 Fe at 1.83 Å
O ×2 at 0.2727 0.1344 0.0100; neighbours 1 P at 1.50 Å, 1 Fe at 1.96 Å
O ×2 at 0.1944 0.3655 0.0166; neighbours 1 P at 1.55 Å, 1 Fe at 1.83 Å
O ×2 at 0.7776 0.6217 0.7481; neighbours 1 P at 1.52 Å, 1 Fe at 1.91 Å
O ×2 at 0.7582 0.9023 0.7397; neighbours 1 P at 1.52 Å, 1 Fe at 1.93 Å
O ×2 at 0.0598 0.4779 0.6565; neighbours 1 P at 1.49 Å, 1 Fe at 1.99 Å
O ×2 at 0.4369 0.0156 0.6463; neighbours 1 P at 1.54 Å, 1 Fe at 1.87 Å
O ×2 at 0.0703 0.7756 0.6446; neighbours 1 P at 1.55 Å, 1 Fe at 1.82 Å
O ×2 at 0.4627 0.7389 0.6471; neighbours 1 P at 1.55 Å, 1 Fe at 1.83 Å
O ×2 at 0.7007 0.1335 0.5094; neighbours 1 P at 1.54 Å, 1 Fe at 1.84 Å
O ×2 at 0.7696 0.3658 0.5028; neighbours 1 P at 1.49 Å, 1 Fe at 1.96 Å
F ×2 at 0.2778 0.8671 0.0340; neighbours 2 Fe at 1.86–1.96 Å
F ×2 at 0.2448 0.6262 0.0293; neighbours 2 Fe at 1.86–1.99 Å
F ×2 at 0.7406 0.8764 0.5281; neighbours 2 Fe at 1.92–1.96 Å
F ×2 at 0.7802 0.6296 0.5310; neighbours 2 Fe at 1.93 Å
Volume 96.7 Å³ per formula unit, formation energy -1.933 eV/atom